## Relaxed crystal structures (computed, ±0.7 kcal/mol per atom)

### ZnS
Space group P1 (No. 1), 100 atoms in the conventional cell
Cell: a = 12.443 Å, b = 12.806 Å, c = 13.431 Å, α = 91.47 °, β = 93.41 °, γ = 90.52 °
Zn: neighbours 2 to 4 S at 2.21–2.81 Å, 0 to 1 Zn at 2.31–2.48 Å
S: neighbours 0 to 4 Zn at 2.21–2.81 Å, 0 to 2 S at 2.04–2.13 Å
Volume 42.7 Å³ per formula unit, formation energy -29 kcal/mol

### ZnS
Space group P1 (No. 1), 100 atoms in the conventional cell
Cell: a = 12.600 Å, b = 12.893 Å, c = 13.081 Å, α = 88.95 °, β = 83.01 °, γ = 86.95 °
Zn: neighbours 1 to 5 S at 2.20–2.82 Å, 0 to 1 Zn at 2.35–2.47 Å
S: neighbours 0 to 5 Zn at 2.20–2.82 Å, 0 to 2 S at 2.07–2.11 Å
Volume 42.1 Å³ per formula unit, formation energy -25 kcal/mol

### ZnS
Space group P1 (No. 1), 100 atoms in the conventional cell
Cell: a = 12.448 Å, b = 13.167 Å, c = 13.699 Å, α = 77.96 °, β = 89.98 °, γ = 76.39 °
Zn: neighbours 2 to 5 S at 2.24–2.80 Å, 0 to 1 Zn at 2.36–2.40 Å
S: neighbours 2 to 5 Zn at 2.24–2.80 Å, 0 to 1 S at 2.08–2.14 Å
Volume 42.6 Å³ per formula unit, formation energy -29 kcal/mol

### ZnS
Space group P1 (No. 1), 100 atoms in the conventional cell
Cell: a = 12.352 Å, b = 12.594 Å, c = 13.994 Å, α = 94.78 °, β = 93.77 °, γ = 93.14 °
Zn: neighbours 1 to 4 S at 2.21–2.83 Å, 0 to 1 Zn at 2.35–2.48 Å
S: neighbours 0 to 2 S at 2.05–2.10 Å, 0 to 5 Zn at 2.21–2.83 Å
Volume 43.2 Å³ per formula unit, formation energy -27 kcal/mol

### ZnS
Space group P1 (No. 1), 100 atoms in the conventional cell
Cell: a = 12.212 Å, b = 13.252 Å, c = 13.566 Å, α = 84.44 °, β = 86.52 °, γ = 84.94 °
Zn: neighbours 1 to 5 S at 2.20–2.75 Å, 0 to 1 Zn at 2.35–2.43 Å
S: neighbours 1 to 5 Zn at 2.20–2.75 Å, 0 to 2 S at 2.05–2.14 Å
Volume 43.5 Å³ per formula unit, formation energy -25 kcal/mol

### ZnS
Space group P1 (No. 1), 100 atoms in the conventional cell
Cell: a = 12.590 Å, b = 12.704 Å, c = 13.439 Å, α = 92.28 °, β = 95.34 °, γ = 95.72 °
Zn: neighbours 1 to 5 S at 2.19–2.83 Å, 0 to 1 Zn at 2.37 Å
S: neighbours 2 to 5 Zn at 2.19–2.83 Å, 0 to 1 S at 2.08–2.11 Å
Volume 42.5 Å³ per formula unit, formation energy -28 kcal/mol